## Relaxed crystal structures (calculated, ±3 kJ/mol per atom)

### Li3Fe4O3F5
Space group P1 (No. 1), 15 atoms in the conventional cell
Cell: a = 5.868 Å, b = 5.895 Å, c = 6.045 Å, α = 117.96 °, β = 114.17 °, γ = 95.50 °
Li ×1 at 0.9511 0.4549 0.9763; neighbours 1 O at 1.89 Å, 4 F at 1.95–2.29 Å
Li ×1 at 0.4719 0.6227 0.0999; neighbours 2 F at 1.87–1.99 Å, 2 O at 1.87–2.00 Å
Li ×1 at 0.9953 0.4939 0.4868; neighbours 3 F at 1.97–2.15 Å, 3 O at 2.00–2.19 Å
Fe ×1 at 0.5177 0.4973 0.5051; neighbours 1 O at 1.91 Å, 5 F at 2.01–2.45 Å
Fe ×1 at 0.9929 0.9669 0.9639; neighbours 3 O at 1.90–2.15 Å, 3 F at 2.22–2.44 Å
Fe ×1 at 0.4947 0.0073 0.9624; neighbours 2 O at 1.84–1.88 Å, 2 F at 2.25 Å
Fe ×1 at 0.9888 0.9861 0.4950; neighbours 1 O at 1.93 Å, 5 F at 2.07–2.26 Å
O ×1 at 0.8139 0.2172 0.0559; neighbours 2 Fe at 1.84–1.90 Å, 2 Li at 1.89–2.00 Å
O ×1 at 0.7574 0.7294 0.4940; neighbours 3 Fe at 1.91–2.15 Å, 2 Li at 2.00–2.06 Å
O ×1 at 0.2428 0.7845 0.9627; neighbours 2 Li at 1.87–2.19 Å, 2 Fe at 1.88–1.90 Å
F ×1 at 0.7855 0.2727 0.5493; neighbours 2 Li at 1.97 Å, 2 Fe at 2.14–2.16 Å
F ×1 at 0.7439 0.6957 0.0024; neighbours 2 Li at 1.95–1.99 Å, 3 Fe at 2.22–2.30 Å
F ×1 at 0.2476 0.2532 0.4984; neighbours 3 Fe at 2.01–2.44 Å, 1 Li at 2.15 Å
F ×1 at 0.2542 0.2858 0.9767; neighbours 2 Li at 1.87–2.12 Å, 4 Fe at 2.23–2.45 Å
F ×1 at 0.2423 0.7325 0.4712; neighbours 2 Li at 1.98–2.29 Å, 3 Fe at 2.21–2.25 Å
Volume 157.4 Å³ per formula unit, formation energy -3053 kJ/mol

### LiFe2O2F3
Space group Pmc2_1 (No. 26), 16 atoms in the conventional cell
Cell: a = 3.088 Å, b = 7.955 Å, c = 8.103 Å
Li ×2 at 0.0000 0.3987 0.1716; neighbours 4 F at 1.81–1.86 Å
Fe ×2 at 0.5000 0.7583 0.9901; neighbours 3 F at 1.92–2.06 Å, 3 O at 1.95 Å
Fe ×2 at 0.0000 0.8979 0.3307; neighbours 1 F at 1.83 Å, 3 O at 1.85 Å
O ×2 at 0.5000 0.8625 0.2097; neighbours 3 Fe at 1.85–1.96 Å
O ×2 at 0.0000 0.8868 0.9154; neighbours 3 Fe at 1.85–1.95 Å
F ×2 at 0.0000 0.7593 0.5106; neighbours 1 Li at 1.81 Å, 1 Fe at 1.83 Å
F ×2 at 0.5000 0.3825 0.2970; neighbours 2 Li at 1.85 Å, 1 Fe at 1.92 Å
F ×2 at 0.0000 0.3886 0.5753; neighbours 1 Li at 1.86 Å, 2 Fe at 2.06 Å
Volume 99.5 Å³ per formula unit, formation energy -1801 kJ/mol

### LiFe7O3F9
Space group P1 (No. 1), 20 atoms in the conventional cell
Cell: a = 5.349 Å, b = 5.559 Å, c = 9.044 Å, α = 74.18 °, β = 89.65 °, γ = 61.56 °
Li ×1 at 0.2189 0.5681 0.0683; neighbours 6 F at 1.89–2.28 Å
Fe ×1 at 0.7968 0.4191 0.9232; neighbours 1 O at 1.96 Å, 5 F at 2.08–2.18 Å
Fe ×1 at 0.2279 0.4755 0.4190; neighbours 2 O at 1.98–2.17 Å, 4 F at 2.01–2.21 Å, 1 Fe at 2.62 Å
Fe ×1 at 0.5110 0.0688 0.8252; neighbours 1 O at 1.95 Å, 5 F at 2.04–2.23 Å
Fe ×1 at 0.0453 0.9495 0.6782; neighbours 2 O at 1.93–2.05 Å, 4 F at 2.12–2.44 Å
Fe ×1 at 0.9694 0.0380 0.3358; neighbours 2 O at 1.96–2.19 Å, 4 F at 2.04–2.24 Å, 1 Fe at 2.62 Å
Fe ×1 at 0.6763 0.5802 0.5667; neighbours 3 O at 1.97–2.10 Å, 3 F at 2.14–2.48 Å
Fe ×1 at 0.5385 0.9239 0.1902; neighbours 1 O at 1.92 Å, 5 F at 2.07–2.22 Å
O ×1 at 0.7484 0.2484 0.7706; neighbours 4 Fe at 1.95–2.10 Å
O ×1 at 0.2430 0.7740 0.5256; neighbours 4 Fe at 1.93–2.17 Å
O ×1 at 0.8064 0.7342 0.3785; neighbours 4 Fe at 1.92–2.19 Å
F ×1 at 0.2090 0.2522 0.2687; neighbours 3 Fe at 2.11–2.14 Å, 1 Li at 2.17 Å
F ×1 at 0.2022 0.2449 0.6368; neighbours 4 Fe at 2.04–2.48 Å
F ×1 at 0.3495 0.7559 0.8831; neighbours 1 Li at 2.03 Å, 3 Fe at 2.13–2.23 Å
F ×1 at 0.7940 0.7241 0.0264; neighbours 1 Li at 2.00 Å, 3 Fe at 2.14–2.17 Å
F ×1 at 0.2513 0.2373 0.9834; neighbours 3 Fe at 2.08–2.15 Å, 1 Li at 2.11 Å
F ×1 at 0.6600 0.2684 0.4597; neighbours 4 Fe at 2.01–2.44 Å
F ×1 at 0.6973 0.2372 0.1312; neighbours 3 Fe at 2.04–2.22 Å, 1 Li at 2.28 Å
F ×1 at 0.2637 0.7551 0.2035; neighbours 1 Li at 1.89 Å, 3 Fe at 2.07–2.24 Å
F ×1 at 0.7912 0.7452 0.7260; neighbours 4 Fe at 2.13–2.16 Å
Volume 225.1 Å³ per formula unit, formation energy -4152 kJ/mol

### LiFe5O4F8
Space group F222 (No. 22), 72 atoms in the conventional cell
Cell: a = 5.353 Å, b = 9.749 Å, c = 16.104 Å
Li ×4 at 0.2500 0.7500 0.2500; neighbours 6 F at 1.87–2.19 Å
Fe ×8 at 0.7500 0.7500 0.4107; neighbours 2 O at 1.92 Å, 4 F at 1.94–1.98 Å
Fe ×4 at 0.5000 0.5000 0.5000; neighbours 4 O at 1.94 Å, 2 F at 2.17 Å
Fe ×8 at 0.0000 0.5000 0.6585; neighbours 2 O at 1.90 Å, 4 F at 2.01–2.04 Å
O ×16 at 0.7452 0.5532 0.4172; neighbours 3 Fe at 1.90–1.94 Å
F ×8 at 0.5000 0.7230 0.5000; neighbours 3 Fe at 1.98–2.17 Å
F ×16 at 0.9885 0.7081 0.6688; neighbours 1 Li at 1.87 Å, 2 Fe at 1.94–2.04 Å
F ×8 at 0.2500 0.4745 0.7500; neighbours 2 Fe at 2.01 Å, 1 Li at 2.19 Å
Volume 210.1 Å³ per formula unit, formation energy -3939 kJ/mol


## Relaxed crystal structures (±0.03 eV/atom)

### Li2Fe4OF8
Space group Cc (No. 9), 60 atoms in the conventional cell
Cell: a = 9.217 Å, b = 5.130 Å, c = 14.004 Å, β = 91.54 °
Li ×4; neighbours 6 F at 1.99–2.12 Å
Li ×4; neighbours 3 F at 1.91–2.08 Å, 1 O at 1.96 Å
Fe ×4; neighbours 1 O at 1.95 Å, 5 F at 1.99–2.27 Å
Fe ×4; neighbours 1 O at 1.96 Å, 5 F at 2.00–2.30 Å
Fe ×4; neighbours 6 F at 1.96–2.17 Å
Fe ×4; neighbours 1 O at 1.90 Å, 5 F at 2.03–2.31 Å
O ×4; neighbours 3 Fe at 1.90–1.96 Å, 1 Li at 1.96 Å
F ×4; neighbours 2 Li at 2.00–2.08 Å, 2 Fe at 2.06–2.09 Å
F ×4; neighbours 1 Li at 1.92 Å, 3 Fe at 2.08–2.27 Å
F ×4; neighbours 2 Fe at 1.99–2.04 Å, 1 Li at 2.05 Å
F ×4; neighbours 1 Li at 1.91 Å, 3 Fe at 2.03–2.30 Å
F ×4; neighbours 3 Fe at 2.00–2.31 Å, 1 Li at 2.12 Å
F ×4; neighbours 2 Fe at 1.96–2.10 Å, 1 Li at 2.06 Å
F ×4; neighbours 1 Li at 1.99 Å, 3 Fe at 2.06–2.24 Å
F ×4; neighbours 3 Fe at 2.10–2.16 Å, 1 Li at 2.10 Å
Volume 165.5 Å³ per formula unit, formation energy -2.449 eV/atom

---

### Li5FeO3F2
Space group Cm (No. 8), 22 atoms in the conventional cell
Cell: a = 9.934 Å, b = 3.772 Å, c = 6.010 Å, β = 113.48 °
Li ×2; neighbours 3 O at 1.95–1.98 Å, 1 F at 2.06 Å
Li ×2; neighbours 3 F at 1.89–1.99 Å, 2 O at 1.97–2.00 Å
Li ×2; neighbours 1 F at 1.93 Å, 4 O at 1.94–2.44 Å
Li ×2; neighbours 3 F at 1.93–2.06 Å, 2 O at 1.97–2.02 Å
Li ×2; neighbours 1 F at 1.85 Å, 2 O at 1.89–1.91 Å
Fe ×2; neighbours 4 O at 1.89–1.96 Å, 2 F at 2.20–2.48 Å
O ×2; neighbours 5 Li at 1.89–2.02 Å, 1 Fe at 1.92 Å
O ×2; neighbours 2 Fe at 1.96 Å, 3 Li at 1.97–2.44 Å
O ×2; neighbours 1 Fe at 1.89 Å, 5 Li at 1.91–2.00 Å
F ×2; neighbours 4 Li at 1.89–2.06 Å, 1 Fe at 2.20 Å
F ×2; neighbours 5 Li at 1.85–2.06 Å, 1 Fe at 2.48 Å
Volume 103.3 Å³ per formula unit, formation energy -2.357 eV/atom

---

### LiFe2OF5
Space group C2 (No. 5), 36 atoms in the conventional cell
Cell: a = 5.518 Å, b = 16.793 Å, c = 5.324 Å, β = 121.14 °
Li ×2; neighbours 2 F at 1.84 Å, 2 O at 1.95 Å
Li ×2; neighbours 6 F at 1.81–2.15 Å
Fe ×2; neighbours 2 O at 1.94 Å, 4 F at 1.98 Å
Fe ×2; neighbours 2 O at 1.96 Å, 4 F at 1.96–1.98 Å
Fe ×2; neighbours 6 F at 1.82–2.03 Å
Fe ×2; neighbours 4 F at 1.94–1.97 Å, 2 O at 1.96 Å
O ×4; neighbours 3 Fe at 1.94 Å, 1 Li at 1.95 Å
F ×4; neighbours 2 Fe at 1.96 Å, 1 Li at 2.15 Å
F ×4; neighbours 2 Fe at 1.97 Å, 1 Li at 2.11 Å
F ×4; neighbours 2 Fe at 1.94–1.98 Å
F ×4; neighbours 1 Li at 1.81 Å, 1 Fe at 1.82 Å
F ×4; neighbours 1 Li at 1.84 Å, 2 Fe at 1.99–2.03 Å
Volume 105.6 Å³ per formula unit, formation energy -2.455 eV/atom

---

### Li7Fe5OF15
Space group P1 (No. 1), 56 atoms in the conventional cell
Cell: a = 9.797 Å, b = 9.976 Å, c = 10.163 Å, α = 108.60 °, β = 107.89 °, γ = 109.44 °
Li ×1; neighbours 3 F at 1.83–2.02 Å, 1 O at 1.87 Å
Li ×1; neighbours 3 F at 1.85–1.90 Å, 1 O at 1.94 Å
Li ×1; neighbours 4 F at 1.82–1.90 Å
Li ×1; neighbours 4 F at 1.80–2.01 Å
Li ×1; neighbours 4 F at 1.80–1.95 Å
Li ×1; neighbours 4 F at 1.78–1.86 Å
Li ×1; neighbours 3 F at 1.82–1.99 Å, 1 O at 1.92 Å
Li ×1; neighbours 4 F at 1.81–1.93 Å
Li ×1; neighbours 4 F at 1.79–2.08 Å
Li ×1; neighbours 4 F at 1.76–1.81 Å
Li ×1; neighbours 4 F at 1.81–2.00 Å
Li ×1; neighbours 4 F at 1.78–1.88 Å
Li ×1; neighbours 4 F at 1.77–1.83 Å
Li ×1; neighbours 4 F at 1.80–2.00 Å
Fe ×1; neighbours 4 F at 1.95–2.19 Å, 1 O at 2.00 Å
Fe ×1; neighbours 1 O at 1.82 Å, 3 F at 1.95–2.10 Å
Fe ×1; neighbours 1 O at 1.97 Å, 4 F at 1.99–2.19 Å
Fe ×1; neighbours 6 F at 1.95–2.35 Å
Fe ×1; neighbours 1 O at 1.90 Å, 4 F at 1.92–2.28 Å
Fe ×1; neighbours 4 F at 1.93–2.23 Å, 1 O at 1.96 Å
Fe ×1; neighbours 5 F at 1.98–2.15 Å
Fe ×1; neighbours 5 F at 1.97–2.12 Å
Fe ×1; neighbours 5 F at 1.95–2.12 Å
Fe ×1; neighbours 5 F at 1.97–2.15 Å
O ×1; neighbours 2 Fe at 1.82–1.90 Å, 2 Li at 1.87–1.94 Å
O ×1; neighbours 1 Li at 1.92 Å, 3 Fe at 1.96–2.00 Å
F ×1; neighbours 2 Li at 1.84 Å, 1 Fe at 1.95 Å
F ×1; neighbours 2 Li at 1.81–1.86 Å, 1 Fe at 1.98 Å
F ×1; neighbours 1 Li at 1.84 Å, 2 Fe at 2.00–2.18 Å
F ×1; neighbours 2 Li at 1.80–1.95 Å, 2 Fe at 2.13–2.19 Å
F ×1; neighbours 2 Li at 1.80–1.82 Å, 1 Fe at 2.05 Å
F ×1; neighbours 2 Li at 1.86–2.00 Å, 2 Fe at 2.10–2.12 Å
F ×1; neighbours 2 Li at 1.78–1.80 Å, 1 Fe at 1.99 Å
F ×1; neighbours 1 Li at 1.85 Å, 2 Fe at 1.99–2.12 Å
F ×1; neighbours 2 Li at 1.93–2.01 Å, 2 Fe at 2.03–2.23 Å
F ×1; neighbours 2 Li at 1.83–1.87 Å, 1 Fe at 1.95 Å
F ×1; neighbours 1 Li at 1.86 Å, 2 Fe at 2.08–2.13 Å
F ×1; neighbours 1 Li at 1.85 Å, 2 Fe at 1.98–2.16 Å
F ×1; neighbours 2 Li at 1.86–1.90 Å, 1 Fe at 1.95 Å
F ×1; neighbours 2 Fe at 1.97–2.28 Å, 2 Li at 1.99–2.02 Å
F ×1; neighbours 2 Li at 1.79–1.90 Å, 1 Fe at 1.98 Å
F ×1; neighbours 2 Li at 1.78 Å, 1 Fe at 1.98 Å
F ×1; neighbours 2 Li at 1.79–1.88 Å, 1 Fe at 1.92 Å
F ×1; neighbours 2 Li at 1.81–1.87 Å, 1 Fe at 1.95 Å
F ×1; neighbours 1 Li at 1.80 Å, 2 Fe at 2.01–2.19 Å
F ×1; neighbours 2 Li at 1.87–1.90 Å, 2 Fe at 2.03–2.21 Å
F ×1; neighbours 2 Li at 1.83–2.08 Å, 2 Fe at 2.08–2.15 Å
F ×1; neighbours 1 Li at 1.86 Å, 2 Fe at 2.02–2.10 Å
F ×1; neighbours 2 Li at 1.77–1.82 Å, 1 Fe at 1.97 Å
F ×1; neighbours 2 Li at 1.83–1.87 Å, 1 Fe at 1.97 Å
F ×1; neighbours 2 Li at 1.81–1.83 Å, 2 Fe at 2.07–2.35 Å
F ×1; neighbours 2 Li at 1.80 Å, 1 Fe at 1.93 Å
F ×1; neighbours 1 Li at 1.81 Å, 2 Fe at 2.02–2.06 Å
F ×1; neighbours 2 Li at 1.88–2.00 Å, 2 Fe at 2.10–2.15 Å
F ×1; neighbours 2 Li at 1.80–1.82 Å, 1 Fe at 1.99 Å
F ×1; neighbours 2 Li at 1.76–1.81 Å, 1 Fe at 1.97 Å
Volume 393.5 Å³ per formula unit, formation energy -2.628 eV/atom

---

### Li3FeOF3
Space group C2 (No. 5), 32 atoms in the conventional cell
Cell: a = 9.645 Å, b = 2.945 Å, c = 10.047 Å, β = 100.37 °
Li ×4; neighbours 6 F at 1.94–2.09 Å
Li ×2; neighbours 6 F at 1.93–2.09 Å
Li ×2; neighbours 4 O at 2.05–2.07 Å, 2 F at 2.21 Å
Li ×4; neighbours 1 O at 1.99 Å, 5 F at 2.02–2.11 Å
Fe ×4; neighbours 3 O at 1.94–2.09 Å, 3 F at 2.16–2.22 Å
O ×4; neighbours 3 Fe at 1.94–2.09 Å, 3 Li at 1.99–2.07 Å
F ×4; neighbours 6 Li at 1.94–2.09 Å
F ×4; neighbours 5 Li at 1.93–2.11 Å, 1 Fe at 2.21 Å
F ×4; neighbours 4 Li at 1.97–2.21 Å, 2 Fe at 2.16–2.22 Å
Volume 70.2 Å³ per formula unit, formation energy -2.649 eV/atom

---

### LiFe6O4F8
Space group P1 (No. 1), 19 atoms in the conventional cell
Cell: a = 5.605 Å, b = 5.709 Å, c = 7.622 Å, α = 111.84 °, β = 95.62 °, γ = 109.46 °
Li ×1; neighbours 3 F at 1.83–2.36 Å, 3 O at 1.97–2.24 Å
Fe ×1; neighbours 3 O at 1.88–1.98 Å, 3 F at 1.97–2.26 Å
Fe ×1; neighbours 1 O at 1.93 Å, 5 F at 2.05–2.11 Å
Fe ×1; neighbours 1 O at 1.96 Å, 5 F at 2.04–2.15 Å
Fe ×1; neighbours 3 O at 1.93–1.98 Å, 3 F at 1.96–2.20 Å
Fe ×1; neighbours 2 O at 1.87–1.89 Å, 4 F at 1.99–2.16 Å
Fe ×1; neighbours 2 O at 1.97 Å, 4 F at 2.12–2.16 Å
O ×1; neighbours 3 Fe at 1.89–1.98 Å, 1 Li at 2.03 Å
O ×1; neighbours 3 Fe at 1.87–1.93 Å
O ×1; neighbours 3 Fe at 1.88–1.98 Å, 1 Li at 2.24 Å
O ×1; neighbours 3 Fe at 1.93–1.98 Å, 1 Li at 1.97 Å
F ×1; neighbours 3 Fe at 2.05–2.26 Å, 1 Li at 2.36 Å
F ×1; neighbours 3 Fe at 2.04–2.14 Å
F ×1; neighbours 3 Fe at 1.99–2.16 Å
F ×1; neighbours 1 Li at 1.83 Å, 3 Fe at 2.11–2.20 Å
F ×1; neighbours 3 Fe at 1.97–2.10 Å
F ×1; neighbours 1 Li at 1.83 Å, 3 Fe at 2.12–2.16 Å
F ×1; neighbours 3 Fe at 1.96–2.11 Å
F ×1; neighbours 3 Fe at 2.00–2.14 Å
Volume 206.5 Å³ per formula unit, formation energy -2.202 eV/atom

---

### LiFe2OF5
Space group Ama2 (No. 40), 72 atoms in the conventional cell
Cell: a = 18.067 Å, b = 6.546 Å, c = 6.546 Å
Li ×4; neighbours 5 F at 1.99–2.06 Å, 1 O at 2.02 Å
Li ×4; neighbours 5 F at 1.99–2.08 Å, 1 O at 2.02 Å
Fe ×8; neighbours 1 O at 1.82 Å, 5 F at 1.96–2.02 Å
Fe ×8; neighbours 1 O at 1.82 Å, 5 F at 1.96–2.02 Å
O ×4; neighbours 2 Fe at 1.82 Å, 1 Li at 2.02 Å
O ×4; neighbours 2 Fe at 1.82 Å, 1 Li at 2.02 Å
F ×8; neighbours 2 Fe at 1.96–1.99 Å, 1 Li at 2.05 Å
F ×8; neighbours 2 Fe at 1.96–2.01 Å, 1 Li at 2.08 Å
F ×8; neighbours 2 Fe at 1.96–1.99 Å, 1 Li at 2.04 Å
F ×4; neighbours 1 Li at 1.99 Å, 2 Fe at 2.02 Å
F ×8; neighbours 2 Fe at 1.96–2.01 Å, 1 Li at 2.06 Å
F ×4; neighbours 1 Li at 1.99 Å, 2 Fe at 2.02 Å
Volume 96.8 Å³ per formula unit, formation energy -2.531 eV/atom

---

### Li3Fe3OF7
Space group Cc (No. 9), 56 atoms in the conventional cell
Cell: a = 10.443 Å, b = 5.961 Å, c = 10.437 Å, β = 109.07 °
Li ×4; neighbours 4 F at 1.92–2.02 Å
Li ×4; neighbours 6 F at 1.98–2.10 Å
Li ×4; neighbours 3 F at 1.91–1.94 Å, 1 O at 1.93 Å
Fe ×4; neighbours 1 O at 1.94 Å, 5 F at 2.01–2.21 Å
Fe ×4; neighbours 1 O at 1.93 Å, 5 F at 2.08–2.13 Å
Fe ×4; neighbours 1 O at 1.94 Å, 5 F at 2.09–2.14 Å
O ×4; neighbours 3 Fe at 1.93 Å, 1 Li at 1.93 Å
F ×4; neighbours 2 Li at 1.94–2.05 Å, 2 Fe at 2.13 Å
F ×4; neighbours 2 Li at 1.94–2.00 Å, 2 Fe at 2.14 Å
F ×4; neighbours 2 Li at 1.95–2.10 Å, 2 Fe at 2.01–2.13 Å
F ×4; neighbours 1 Li at 2.02 Å, 3 Fe at 2.08–2.21 Å
F ×4; neighbours 2 Li at 1.91–1.98 Å, 2 Fe at 2.11–2.13 Å
F ×4; neighbours 2 Li at 1.92–2.08 Å, 2 Fe at 2.09 Å
F ×4; neighbours 2 Li at 1.92–2.01 Å, 2 Fe at 2.10 Å
Volume 153.5 Å³ per formula unit, formation energy -2.568 eV/atom